Mixtures of solids and their lowest-energy products at 0 K (calculated, machine-learned potential)

RhCl3 + GdCl3: no products of lower energy found
TaI5 + AcI3: no products of lower energy found


Pr2O3 + Mo: no products of lower energy found

3 WO2 + 4 Nd ⟶ 3 W + 2 Nd2O3
Formation energies (kJ/mol): WO2 -593.3; Nd 0.0; W 0.0; Nd2O3 -1806.6.
ΔE = 3×(0.0) + 2×(-1806.6) − 3×(-593.3) − 4×(0.0) ≈ -1833 ± 20 kJ/mol

2 AgCl + Fe ⟶ 2 Ag + FeCl2
Formation energies (kJ/mol): AgCl -127.5; Fe 0.0; Ag 0.0; FeCl2 -345.4.
ΔE = 2×(0.0) + 1×(-345.4) − 2×(-127.5) − 1×(0.0) ≈ -90 ± 10 kJ/mol

NH3 + GdN: no products of lower energy found

SmN + Be3N2: no products of lower energy found

3 TaF5 + 5 Al ⟶ 3 Ta + 5 AlF3
Formation energies (kJ/mol): TaF5 -1923.64; Al 0.00; Ta 0.00; AlF3 -1515.07.
ΔE = 3×(0.00) + 5×(-1515.07) − 3×(-1923.64) − 5×(0.00) ≈ -1804 ± 40 kJ/mol

AgI + YI3: no products of lower energy found

OsO2 + CO2: no products of lower energy found


2 HCl + 2 Na = H2 + 2 NaCl
Formation energies (kJ/mol): HCl -120; Na 0; H2 0; NaCl -413.
ΔE = 1×(0) + 2×(-413) − 2×(-120) − 2×(0) = -586 ± 30 kJ/mol

UF6 + 3 Sr = U + 3 SrF2
Formation energies (kJ/mol): UF6 -2235; Sr 0; U 0; SrF2 -1232.
ΔE = 1×(0) + 3×(-1232) − 1×(-2235) − 3×(0) = -1461 ± 19 kJ/mol

CaBr2 + WBr6: no products of lower energy found

YbBr3 + ZrBr4: no products of lower energy found

Cs2S + Mo: no products of lower energy found

3 WCl4 + 3 CCl4 = C + 2 CCl3 + 3 WCl6
Formation energies (kJ/mol): WCl4 -466.82; CCl4 -141.65; C 0.00; CCl3 -110.52; WCl6 -612.98.
ΔE = 1×(0.00) + 2×(-110.52) + 3×(-612.98) − 3×(-466.82) − 3×(-141.65) ≈ -235 ± 60 kJ/mol